## BaH16O10 polymorphs (calculated, ±7 meV/atom)

A) C2/c, 235.1 Å³ per formula unit, energy above the lowest 0 meV/atom; a = 9.134 Å, b = 9.131 Å, c = 11.277 Å, β = 90.6 °
   Ba: 8 O at 2.77 Å
   H: 1 O at 0.98–1.00 Å
   O: 0 to 1 O at 1.49 Å, 0 to 2 H at 0.98–1.00 Å, 0 to 1 Ba at 2.77 Å
B) P2/c, 235.0 Å³ per formula unit, energy above the lowest 0 meV/atom; a = 6.469 Å, b = 6.453 Å, c = 11.259 Å, β = 90.3 °
   Ba: 8 O at 2.77 Å
   H: 1 O at 0.98–1.00 Å
   O: 0 to 1 O at 1.49 Å, 0 to 2 H at 0.98–1.00 Å, 0 to 1 Ba at 2.77 Å
C) Cc, 226.3 Å³ per formula unit, energy above the lowest 10 meV/atom; a = 8.915 Å, b = 8.914 Å, c = 11.392 Å, β = 90.5 °
   Ba: 8 O at 2.77–2.79 Å
   H: 1 O at 0.97–1.00 Å
   O: 0 to 1 O at 1.48 Å, 0 to 2 H at 0.97–1.00 Å, 0 to 1 Ba at 2.77–2.79 Å


## BaH18O10 polymorphs (±19 kJ/mol)

A) P2_1/c, 319.4 Å³ per formula unit, relative energy 0.0 kJ/mol; a = 9.176 Å, b = 11.023 Å, c = 12.731 Å, β = 97.2 °
   Ba: 7 O at 2.58–3.16 Å, 1 H at 2.99 Å
   H: 0 to 1 O at 0.96–1.00 Å, 0 to 1 Ba at 2.99 Å
   O: 0 to 2 H at 0.96–1.00 Å, 0 to 1 O at 1.21–1.49 Å, 0 to 2 Ba at 2.58–3.16 Å

B) P2_1/c, 298.7 Å³ per formula unit, relative energy 34.2 kJ/mol; a = 8.139 Å, b = 8.439 Å, c = 18.587 Å, β = 110.6 °
   Ba: 9 O at 2.62–3.28 Å
   H: 0 to 1 O at 0.97–1.01 Å, 0 to 1 H at 0.74 Å
   O: 0 to 2 H at 0.97–1.01 Å, 0 to 1 O at 1.32–1.49 Å, 0 to 2 Ba at 2.62–3.28 Å